# Relaxed crystal structure (computed, from a machine-learned potential, ±3 kJ/mol per atom)

### NiS2O12
Space group P-1 (No. 2), 15 atoms in the conventional cell
Cell: a = 4.802 Å, b = 6.125 Å, c = 7.927 Å, α = 78.59 °, β = 76.15 °, γ = 89.89 °
Ni ×1 at 0.0000 0.0000 0.0000
S ×2 at 0.4093 0.1468 0.2229
O ×2 at 0.3214 0.3757 0.1676
O ×2 at 0.2736 0.9805 0.1557
O ×2 at 0.2958 0.1322 0.4158
O ×2 at 0.2155 0.3857 0.6961
O ×2 at 0.7203 0.1296 0.1783
O ×2 at 0.1530 0.3375 0.8557
Volume 221.6 Å³ per formula unit, formation energy -1095 kJ/mol

---

# Relaxed crystal structures (±0.03 eV/atom)

### Ni2S3O12
Space group R-3 (No. 148), 102 atoms in the conventional cell
Cell: a = 7.882 Å, c = 21.975 Å
Ni ×6 at 0.6667 0.3333 0.1920; neighbours 6 O at 2.03 Å
Ni ×6 at 0.3333 0.6667 0.3241; neighbours 6 O at 1.84–1.91 Å
S ×18 at 0.7001 0.7122 0.2520; neighbours 4 O at 1.44–1.53 Å
O ×18 at 0.7602 0.1996 0.0353; neighbours 1 S at 1.53 Å, 1 Ni at 1.84 Å
O ×18 at 0.7758 0.8067 0.1943; neighbours 1 S at 1.44 Å, 1 Ni at 2.03 Å
O ×18 at 0.6153 0.5022 0.2502; neighbours 1 S at 1.44 Å, 1 Ni at 2.03 Å
O ×18 at 0.5592 0.7722 0.2727; neighbours 1 S at 1.48 Å, 1 Ni at 1.91 Å
Volume 197.1 Å³ per formula unit, formation energy -1.292 eV/atom
Same arrangement of atoms: Al2Se3O12, Al2S3O12, Mn2P3O12, Mn2S3O12

### NiS2O12
Space group P-1 (No. 2), 15 atoms in the conventional cell
Cell: a = 4.943 Å, b = 6.880 Å, c = 6.883 Å, α = 76.67 °, β = 89.75 °, γ = 82.89 °
Ni ×1 at 0.0000 0.5000 0.0000; neighbours 4 O at 1.68–1.92 Å
S ×2 at 0.6999 0.0530 0.2472; neighbours 2 O at 1.43 Å
O ×2 at 0.1351 0.1182 0.6330; neighbours 1 S at 1.43 Å
O ×2 at 0.6015 0.3627 0.8007; neighbours 1 O at 1.24 Å
O ×2 at 0.9586 0.5162 0.7186; neighbours 1 O at 1.31 Å, 1 Ni at 1.92 Å
O ×2 at 0.3924 0.7850 0.6593; neighbours 1 S at 1.44 Å
O ×2 at 0.7536 0.4345 0.6660; neighbours 2 O at 1.24–1.31 Å
O ×2 at 0.0975 0.2508 0.0428; neighbours 1 Ni at 1.68 Å
Volume 225.9 Å³ per formula unit, formation energy -0.219 eV/atom

### NiSO9
Space group P1 (No. 1), 11 atoms in the conventional cell
Cell: a = 4.405 Å, b = 4.628 Å, c = 7.195 Å, α = 99.14 °, β = 95.75 °, γ = 92.36 °
Ni ×1 at 0.1769 0.3938 0.9866; neighbours 4 O at 1.90–2.03 Å
S ×1 at 0.6908 0.8536 0.9380; neighbours 4 O at 1.45–1.57 Å
O ×1 at 0.4926 0.7341 0.0623; neighbours 1 S at 1.46 Å, 1 Ni at 2.03 Å
O ×1 at 0.3817 0.2162 0.7822; neighbours 1 O at 1.46 Å, 1 Ni at 1.90 Å
O ×1 at 0.4834 0.9175 0.7611; neighbours 1 O at 1.46 Å, 1 S at 1.57 Å
O ×1 at 0.8942 0.9796 0.4697; neighbours 1 O at 1.20 Å
O ×1 at 0.8450 0.1259 0.0399; neighbours 1 S at 1.46 Å, 1 Ni at 1.98 Å
O ×1 at 0.3613 0.2889 0.2939; neighbours 1 O at 1.20 Å
O ×1 at 0.5311 0.4381 0.4167; neighbours 1 O at 1.20 Å
O ×1 at 0.0510 0.7990 0.3942; neighbours 1 O at 1.20 Å
O ×1 at 0.8959 0.6453 0.8555; neighbours 1 S at 1.45 Å, 1 Ni at 2.00 Å
Volume 143.9 Å³ per formula unit, formation energy -0.587 eV/atom

### NiS2O8
Space group R3 (No. 146), 99 atoms in the conventional cell
Cell: a = 8.276 Å, c = 22.481 Å
Ni ×3 at 0.3333 0.6667 0.5107; neighbours 6 O at 2.03 Å
Ni ×3 at 0.0000 0.0000 0.3574; neighbours 6 O at 2.05 Å
Ni ×3 at 0.6667 0.3333 0.4868; neighbours 6 O at 1.98 Å
S ×9 at 0.9614 0.6039 0.5825; neighbours 4 O at 1.44–1.50 Å
S ×9 at 0.6411 0.6688 0.4201; neighbours 4 O at 1.44–1.50 Å
O ×9 at 0.1317 0.4635 0.3654; neighbours 1 S at 1.50 Å
O ×9 at 0.1045 0.5625 0.5639; neighbours 1 S at 1.45 Å, 1 Ni at 2.03 Å
O ×9 at 0.8133 0.5572 0.5371; neighbours 1 S at 1.49 Å, 1 Ni at 1.98 Å
O ×9 at 0.0287 0.8093 0.5813; neighbours 1 S at 1.50 Å
O ×9 at 0.5841 0.4799 0.4377; neighbours 1 S at 1.44 Å, 1 Ni at 2.00 Å
O ×9 at 0.5634 0.7599 0.4587; neighbours 1 S at 1.49 Å, 1 Ni at 2.03 Å
O ×9 at 0.8400 0.7843 0.4138; neighbours 1 S at 1.44 Å, 1 Ni at 2.05 Å
O ×9 at 0.6338 0.1135 0.6395; neighbours 1 S at 1.44 Å, 1 Ni at 2.05 Å
Volume 148.2 Å³ per formula unit, formation energy -1.074 eV/atom
Same arrangement of atoms: CoS2O8, CrS2O8, TiS2O8, MnS2O8